Nd3Br polymorphs (calculated, machine-learned potential, ±0.6 kcal/mol)

a) P-6m2, 120.2 Å³ per formula unit, energy above the lowest 0.0 kcal/mol; a = 3.652 Å, c = 10.404 Å
   Nd (0.667, 0.333, 0.721): 3 Br at 3.12 Å, 3 Nd at 3.59 Å
   Nd (0.000, 0.000, 0.000): 12 Nd at 3.59–3.65 Å
   Br (0.000, 0.000, 0.500): 6 Nd at 3.12 Å

b) P-1, 117.4 Å³ per formula unit, energy above the lowest 9.9 kcal/mol; a = 5.905 Å, b = 5.981 Å, c = 7.165 Å, α = 74.9 °, β = 87.8 °, γ = 74.2 °
   Nd (0.239, 0.974, 0.380): 3 Br at 3.07–3.26 Å
   Nd (0.302, 0.827, 0.931): 2 Br at 3.07 Å
   Nd (0.156, 0.396, 0.736): 3 Br at 3.00–3.16 Å
   Br (0.630, 0.550, 0.675): 8 Nd at 3.00–3.26 Å

* * *

Isostructural Q2LiNdBr6, Q = K, Rb and Cs, Fm-3m (No. 225) (±0.03 eV/atom)

- K2LiNdBr6: a 10.932 Å, volume per formula unit 326.7 Å³, Q–Br distance 3.87 Å, formation energy -1.981 eV/atom
- Rb2LiNdBr6: a 10.968 Å, volume per formula unit 329.9 Å³, Q–Br distance 3.88 Å, formation energy -2.034 eV/atom
- Cs2LiNdBr6: a 11.046 Å, volume per formula unit 337.0 Å³, Q–Br distance 3.91 Å, formation energy -2.102 eV/atom

* * *

Mixtures of solids and their lowest-energy products at 0 K

NdBr3 + Cu: no products of lower energy found
BaBr2 + SnBr2: no products of lower energy found
8 ZrBr4 + 3 Nb → Nb3Br8 + 8 ZrBr3   -4.26 ± 0.8 eV
LuCl3 + VCl5: no products of lower energy found
SnBr2 + LuBr3: no products of lower energy found
Li2Te + BaTe: no products of lower energy found
ZrS2 + H2S: no products of lower energy found
MnO + Bi: no products of lower energy found
CdO + Tl: no products of lower energy found
ZrCl4 + 2 Ba → Zr + 2 BaCl2   -7.69 ± 0.14 eV

* * *

NdBr3 + CdBr2: no products of lower energy found

ScCl3 + MoCl4: no products of lower energy found

PdO + H2O: no products of lower energy found

* * *

NdBr3 + Sc: no products of lower energy found
CuF2 + TiF4 → CuTiF6   -22 ± 6 kJ/mol
TcI4 + IrI3: no products of lower energy found
BeS + Sr → Be + SrS   -222 ± 10 kJ/mol
AlCl3 + Fe: no products of lower energy found
ZnCl2 + Eu → Zn + EuCl2   -405 ± 8 kJ/mol
CCl4 + AsCl5: no products of lower energy found
SmN + 4 Ga → GaN + SmGa3   -68 ± 50 kJ/mol
10 Re2O7 + 28 Np → 13 Re + 28 NpO2 + 7 ReO2   -20060 ± 80 kJ/mol
BF3 + Eu → B + EuF3   -440 ± 10 kJ/mol

* * *

Median bond lengths in relaxed crystals

bond,neighbours,"average length, median (Å)","average length, middle 80% (Å)",crystals,example
Nd–Br,6,2.83,2.82–2.84,16,K2AgNdBr6
Nd–Br,7,3.09,2.94–3.11,6,K2NdBr5
Nd–Br,8,3.17,3.00–3.20,6,K3Nd3Br10

* * *

Mixtures of solids and their lowest-energy products at 0 K

NdBr3 + FeBr3: no products of lower energy found
P2S3 + 6 Li ⟶ 2 P + 3 Li2S   -12.85 ± 0.4 eV
BCl3 + Cu: no products of lower energy found
K2Se + HfSe2: no products of lower energy found
K2Se + BeSe: no products of lower energy found
LiI + PI3: no products of lower energy found
BeCl2 + ReCl4: no products of lower energy found
3 HgF2 + U ⟶ Hg + Hg2F2 + UF4   -11.10 ± 0.2 eV
ErCl3 + Pb: no products of lower energy found
TcO2 + Ag: no products of lower energy found

* * *

Nd–Br compounds (±3 kJ/mol per atom of the compound)

compound,Br per Nd,formation energy per Nd (kJ/mol),formation energy per Br (kJ/mol)
Nd4Br9,2.25,-648,-288
NdBr3,3.00,-842,-281

* * *

Mixtures of solids and their lowest-energy products at 0 K

NdBr3 + Mg: no products of lower energy found

CF4 + HoF3: no products of lower energy found

* * *

NdBr3 + Pd: no products of lower energy found
BiCl3 + SbCl3: no products of lower energy found
As2Te3 + SrTe: no products of lower energy found